Crystal structure (calculated, ±3 kJ/mol per atom)

NiTaP2O9
Space group P2_1/c (No. 14), 52 atoms in the conventional cell
Cell: a = 6.350 Å, b = 13.693 Å, c = 9.594 Å, β = 128.43 °
Ta ×4 at 0.3890 0.6327 0.1477; neighbours 6 O at 1.86–2.05 Å
Ni ×2 at 0.0000 0.5000 0.5000; neighbours 6 O at 1.83–2.26 Å
Ni ×2 at 0.5000 0.0000 0.0000; neighbours 6 O at 1.84–2.09 Å
P ×4 at 0.8950 0.5625 0.1545; neighbours 4 O at 1.51–1.54 Å
P ×4 at 0.3688 0.8283 0.1258; neighbours 4 O at 1.53–1.56 Å
O ×4 at 0.8273 0.1103 0.8681; neighbours 1 P at 1.53 Å, 1 Ni at 1.83 Å
O ×4 at 0.5748 0.8877 0.1285; neighbours 1 P at 1.53 Å, 1 Ni at 1.84 Å
O ×4 at 0.9096 0.0313 0.1485; neighbours 1 P at 1.54 Å, 2 Ni at 1.89–2.09 Å
O ×4 at 0.5822 0.5609 0.3584; neighbours 1 Ta at 1.86 Å, 2 Ni at 1.92–2.26 Å
O ×4 at 0.5210 0.7579 0.2886; neighbours 1 P at 1.56 Å, 1 Ta at 2.01 Å
O ×4 at 0.9443 0.1234 0.3815; neighbours 1 P at 1.52 Å, 1 Ta at 1.96 Å
O ×4 at 0.6794 0.8736 0.6302; neighbours 1 P at 1.52 Å, 1 Ta at 1.95 Å
O ×4 at 0.7750 0.2498 0.5233; neighbours 1 P at 1.55 Å, 1 Ta at 2.05 Å
O ×4 at 0.7728 0.0255 0.5333; neighbours 1 P at 1.51 Å, 1 Ta at 2.00 Å
Volume 163.4 Å³ per formula unit, formation energy -2895 kJ/mol